Crystal structure (calculated, from a machine-learned potential, ±0.7 kcal/mol per atom)

### Gd2Ti2O7
Space group Fd-3m (No. 227), 88 atoms in the conventional cell, origin choice 2
Cell: a = 10.132 Å
Gd ×16 at 0.2500 0.7500 0.5000; neighbours 8 O at 2.19–2.50 Å
Ti ×16 at 0.2500 0.2500 0.5000; neighbours 6 O at 1.96 Å
O ×8 at 0.1250 0.1250 0.1250; neighbours 4 Gd at 2.19 Å
O ×48 at 0.1250 0.9219 0.6250; neighbours 2 Ti at 1.96 Å, 2 Gd at 2.50 Å
Volume 130.0 Å³ per formula unit, formation energy -917 kcal/mol
Same arrangement of atoms: Sm2Mo2O7, Sc2Si2O7, Co2Sb2O7, Tb2Ti2O7